## Crystal structures (calculated, from a machine-learned potential, ±0.7 kcal/mol per atom)

Cs2PSe5
Space group P-1 (No. 2), 16 atoms in the conventional cell
Cell: a = 7.315 Å, b = 7.434 Å, c = 10.060 Å, α = 85.99 °, β = 88.23 °, γ = 85.16 °
Cs ×2 at 0.8049 0.1432 0.6390; neighbours 11 Se at 3.65–4.58 Å
Cs ×2 at 0.2205 0.2772 0.9680; neighbours 9 Se at 3.58–4.00 Å
P ×2 at 0.2518 0.7868 0.7799; neighbours 4 Se at 2.16–2.31 Å
Se ×2 at 0.9802 0.3332 0.2950; neighbours 1 P at 2.16 Å, 5 Cs at 3.71–4.42 Å
Se ×2 at 0.5104 0.5881 0.7621; neighbours 1 P at 2.31 Å, 1 Se at 2.31 Å, 3 Cs at 3.65–4.04 Å
Se ×2 at 0.3084 0.0387 0.6727; neighbours 1 P at 2.16 Å, 4 Cs at 3.58–3.78 Å
Se ×2 at 0.5991 0.6047 0.5391; neighbours 2 Se at 2.31–2.40 Å, 3 Cs at 3.71–4.58 Å
Se ×2 at 0.2674 0.7750 0.9970; neighbours 1 P at 2.19 Å, 5 Cs at 3.63–3.78 Å
Volume 271.8 Å³ per formula unit, formation energy -143 kcal/mol

---

LiNbP4O12
Space group C2/c (No. 15), 72 atoms in the conventional cell
Cell: a = 15.511 Å, b = 7.203 Å, c = 9.446 Å, β = 123.29 °
Li ×4 at 0.0000 0.6953 0.7500; neighbours 4 O at 1.85–1.99 Å
Nb ×4 at 0.0000 0.1507 0.7500; neighbours 6 O at 2.13–2.19 Å
P ×8 at 0.3554 0.6695 0.3188; neighbours 4 O at 1.48–1.59 Å
P ×8 at 0.3672 0.0715 0.3748; neighbours 4 O at 1.47–1.59 Å
O ×8 at 0.3925 0.2157 0.2897; neighbours 1 P at 1.49 Å, 1 Nb at 2.13 Å
O ×8 at 0.3515 0.8832 0.2757; neighbours 2 P at 1.59 Å
O ×8 at 0.3704 0.6373 0.4856; neighbours 1 P at 1.48 Å, 1 Nb at 2.19 Å
O ×8 at 0.2465 0.6045 0.1685; neighbours 2 P at 1.57–1.59 Å
O ×8 at 0.0668 0.9082 0.7117; neighbours 1 P at 1.49 Å, 1 Li at 1.99 Å, 1 Nb at 2.16 Å
O ×8 at 0.0668 0.5454 0.9408; neighbours 1 P at 1.47 Å, 1 Li at 1.85 Å
Volume 220.6 Å³ per formula unit, formation energy -1010 kcal/mol